Crystal structure (calculated, machine-learned potential, ±0.7 kcal/mol per atom)

### YSn2O4
Space group Cm (No. 8), 28 atoms in the conventional cell
Cell: a = 9.489 Å, b = 7.028 Å, c = 8.409 Å, β = 120.82 °
Y ×2 at 0.6442 0.0000 0.9224; neighbours 7 O at 2.16–2.47 Å
Y ×2 at 0.8942 0.5000 0.0921; neighbours 5 O at 2.12–2.29 Å
Sn ×4 at 0.3064 0.2515 0.6303; neighbours 3 O at 2.08–2.16 Å
Sn ×2 at 0.5208 0.5000 0.0168; neighbours 6 O at 1.94–2.28 Å
Sn ×2 at 0.4108 0.5000 0.3278; neighbours 3 O at 2.04–2.17 Å
O ×2 at 0.2671 0.5000 0.7548; neighbours 3 Sn at 2.16–2.28 Å, 1 Y at 2.24 Å
O ×4 at 0.9015 0.1780 0.1112; neighbours 2 Sn at 2.10–2.17 Å, 2 Y at 2.27–2.47 Å
O ×2 at 0.3473 0.0000 0.7961; neighbours 2 Sn at 2.16 Å, 2 Y at 2.29–2.45 Å
O ×4 at 0.5437 0.2978 0.8507; neighbours 2 Sn at 2.08 Å, 1 Y at 2.25 Å
O ×2 at 0.7479 0.5000 0.2166; neighbours 1 Sn at 1.94 Å, 1 Y at 2.12 Å
O ×2 at 0.1600 0.5000 0.1878; neighbours 1 Sn at 2.04 Å, 2 Y at 2.16–2.22 Å
Volume 120.4 Å³ per formula unit, formation energy -369 kcal/mol